## Polymorphs of CoSbP2O8 (calculated, from a machine-learned potential, ±8 kJ/mol)

1) P-1, 145.1 Å³ per formula unit, energy above the lowest 0.0 kJ/mol; a = 4.851 Å, b = 11.444 Å, c = 11.620 Å, α = 64.9 °, β = 84.6 °, γ = 84.5 °
   Co: 4 to 5 O at 1.91–2.07 Å
   Sb: 4 to 6 O at 1.93–2.37 Å, 0 to 1 P at 2.75 Å
   P: 4 O at 1.47–1.61 Å, 0 to 1 Sb at 2.75 Å
   O: 1 P at 1.47–1.61 Å, 0 to 1 Co at 1.91–2.07 Å, 0 to 1 Sb at 1.93–2.37 Å

2) P2_1/m, 140.4 Å³ per formula unit, energy above the lowest 44.7 kJ/mol; a = 9.711 Å, b = 5.841 Å, c = 10.965 Å, β = 115.5 °
   Co: 6 O at 1.98–2.33 Å
   Sb: 5 to 6 O at 1.92–2.42 Å, 0 to 1 P at 2.75 Å
   P: 4 O at 1.47–1.61 Å, 0 to 1 Sb at 2.75 Å
   O: 1 P at 1.47–1.61 Å, 0 to 1 Co at 1.98–2.33 Å, 0 to 1 Sb at 1.92–2.42 Å

3) P-1, 143.1 Å³ per formula unit, energy above the lowest 56.5 kJ/mol; a = 5.921 Å, b = 9.818 Å, c = 9.852 Å, α = 91.6 °, β = 90.8 °, γ = 90.1 °
   Co: 6 O at 1.98–2.48 Å
   Sb: 5 to 6 O at 1.91–2.45 Å, 1 P at 2.78–2.94 Å
   P: 4 O at 1.48–1.61 Å, 0 to 1 Sb at 2.78–2.94 Å
   O: 1 P at 1.48–1.61 Å, 0 to 1 Co at 1.98–2.48 Å, 0 to 1 Sb at 1.91–2.45 Å

4) P-1, 147.1 Å³ per formula unit, energy above the lowest 16.7 kJ/mol; a = 7.829 Å, b = 7.853 Å, c = 9.899 Å, α = 93.3 °, β = 92.2 °, γ = 104.2 °
   Co: 5 O at 1.96–2.16 Å
   Sb: 5 to 6 O at 1.92–2.45 Å, 1 P at 2.77–2.86 Å
   P: 4 O at 1.48–1.61 Å, 0 to 1 Sb at 2.77–2.86 Å
   O: 1 P at 1.48–1.61 Å, 0 to 1 Co at 1.96–2.16 Å, 0 to 1 Sb at 1.92–2.45 Å

5) P-1, 145.6 Å³ per formula unit, energy above the lowest 7.1 kJ/mol; a = 4.823 Å, b = 9.791 Å, c = 12.419 Å, α = 89.4 °, β = 89.4 °, γ = 83.2 °
   Co: 4 to 5 O at 1.92–2.12 Å
   Sb: 3 to 6 O at 1.92–2.22 Å, 0 to 1 P at 2.73 Å
   P: 4 O at 1.48–1.60 Å, 0 to 1 Sb at 2.73 Å
   O: 1 P at 1.48–1.60 Å, 0 to 1 Co at 1.92–2.12 Å, 0 to 1 Sb at 1.92–2.22 Å

6) P-1, 146.8 Å³ per formula unit, energy above the lowest 17.7 kJ/mol; a = 7.793 Å, b = 7.880 Å, c = 10.666 Å, α = 103.0 °, β = 104.1 °, γ = 104.1 °
   Co: 5 O at 1.97–2.18 Å
   Sb: 5 to 6 O at 1.92–2.41 Å, 1 P at 2.76–2.87 Å
   P: 4 O at 1.49–1.61 Å, 0 to 1 Sb at 2.76–2.87 Å
   O: 1 P at 1.49–1.61 Å, 0 to 1 Co at 1.97–2.18 Å, 0 to 1 Sb at 1.92–2.41 Å